## Relaxed crystal structures (computed, ±0.05 eV per atom)

MgSnP2O7
Space group P2_1/c (No. 14), 44 atoms in the conventional cell
Cell: a = 6.952 Å, b = 9.326 Å, c = 9.210 Å, β = 109.83 °
Mg ×4 at 0.3106 0.9445 0.2056
Sn ×4 at 0.7968 0.1111 0.4428
P ×4 at 0.9067 0.7623 0.7289
P ×4 at 0.4823 0.2063 0.0389
O ×4 at 0.2718 0.1823 0.9026
O ×4 at 0.8620 0.5792 0.2214
O ×4 at 0.5075 0.3585 0.0976
O ×4 at 0.0776 0.1926 0.6205
O ×4 at 0.4861 0.0958 0.1588
O ×4 at 0.6474 0.3182 0.4627
O ×4 at 0.1005 0.7719 0.1896
Volume 140.4 Å³ per formula unit, formation energy -27.62 eV per formula unit

---

TiPdSi
Space group F-43m (No. 216), 12 atoms in the conventional cell
Cell: a = 5.825 Å
Ti ×4 at 0.0000 0.0000 0.0000
Si ×4 at 0.0000 0.5000 0.0000
Pd ×4 at 0.7500 0.7500 0.2500
Volume 49.4 Å³ per formula unit, formation energy -1.91 eV per formula unit

---

Er2Ru3Si5
Space group Ibam (No. 72), 40 atoms in the conventional cell
Cell: a = 9.519 Å, b = 12.052 Å, c = 5.530 Å
Er ×8 at 0.2326 0.3643 0.0000
Si ×4 at 0.0000 0.5000 0.7500
Si ×8 at 0.5000 0.2931 0.2500
Si ×8 at 0.6710 0.5945 0.5000
Ru ×8 at 0.5912 0.1467 0.5000
Ru ×4 at 0.5000 0.5000 0.2500
Volume 158.6 Å³ per formula unit, formation energy -8.39 eV per formula unit

---

SnO2
Space group P1 (No. 1), 90 atoms in the conventional cell
Cell: a = 10.402 Å, b = 10.788 Å, c = 10.899 Å, α = 90.04 °, β = 99.67 °, γ = 96.90 °
Sn: neighbours 4 to 7 O at 1.91–2.93 Å
O: neighbours 0 to 1 O at 1.48 Å, 1 to 4 Sn at 1.91–2.93 Å
Volume 39.9 Å³ per formula unit, formation energy -4.85 eV per formula unit

---

Rb3ScBr6
Space group Fm-3m (No. 225), 40 atoms in the conventional cell
Cell: a = 11.523 Å
Rb ×8 at 0.7500 0.7500 0.2500
Rb ×4 at 0.5000 0.5000 0.0000
Sc ×4 at 0.0000 0.5000 0.0000
Br ×24 at 0.7272 0.0000 0.0000
Volume 382.5 Å³ per formula unit, formation energy -19.68 eV per formula unit

---

K2H4PO5
Space group Cc (No. 9), 96 atoms in the conventional cell
Cell: a = 8.059 Å, b = 12.211 Å, c = 11.668 Å, β = 92.10 °
K ×4 at 0.0392 0.0329 0.7559
K ×4 at 0.3022 0.8878 0.0132
K ×4 at 0.5318 0.1248 0.1909
K ×4 at 0.6717 0.8057 0.2191
P ×4 at 0.3985 0.3302 0.9662
P ×4 at 0.7540 0.9808 0.9704
H ×4 at 0.5691 0.7429 0.8955
H ×4 at 0.4144 0.6748 0.9235
H ×4 at 0.2360 0.8538 0.5379
H ×4 at 0.0823 0.9208 0.5638
H ×4 at 0.4836 0.0357 0.8458
H ×4 at 0.3426 0.1193 0.8637
H ×4 at 0.3576 0.6631 0.1197
H ×4 at 0.3931 0.6985 0.2470
O ×4 at 0.4762 0.3182 0.0863
O ×4 at 0.5245 0.3419 0.8722
O ×4 at 0.2752 0.2369 0.9368
O ×4 at 0.6143 0.9625 0.0517
O ×4 at 0.6962 0.0085 0.8475
O ×4 at 0.8795 0.0681 0.0155
O ×4 at 0.4515 0.7329 0.8718
O ×4 at 0.1955 0.9070 0.5942
O ×4 at 0.3650 0.0481 0.8286
O ×4 at 0.3467 0.7242 0.1734
Volume 143.4 Å³ per formula unit, formation energy -21.40 eV per formula unit

---

Ni2Mn3TiP6O24
Space group P1 (No. 1), 36 atoms in the conventional cell
Cell: a = 8.187 Å, b = 8.339 Å, c = 8.393 Å, α = 119.35 °, β = 90.27 °, γ = 118.65 °
Ti ×1 at 0.1443 0.7130 0.8577
Mn ×1 at 0.8564 0.2849 0.1416
Mn ×1 at 0.6375 0.7150 0.3576
Mn ×1 at 0.3617 0.2856 0.6431
Ni ×1 at 0.0016 0.0024 0.0024
Ni ×1 at 0.4994 0.0007 0.5000
P ×1 at 0.2492 0.4989 0.4546
P ×1 at 0.9578 0.2099 0.7541
P ×1 at 0.5552 0.8003 0.0483
P ×1 at 0.7466 0.4972 0.5380
P ×1 at 0.4534 0.2076 0.9555
P ×1 at 0.0382 0.7850 0.2493
O ×1 at 0.8834 0.8218 0.3221
O ×1 at 0.6791 0.6178 0.5012
O ×1 at 0.9406 0.1729 0.9200
O ×1 at 0.4818 0.4201 0.1062
O ×1 at 0.0186 0.4458 0.8296
O ×1 at 0.7599 0.0548 0.6019
O ×1 at 0.7568 0.9910 0.0748
O ×1 at 0.5585 0.8343 0.2464
O ×1 at 0.8181 0.3825 0.3791
O ×1 at 0.4125 0.6882 0.4467
O ×1 at 0.9065 0.6739 0.7368
O ×1 at 0.6151 0.1773 0.9988
O ×1 at 0.3900 0.8225 0.9982
O ×1 at 0.0889 0.3243 0.2550
O ×1 at 0.5840 0.3091 0.5493
O ×1 at 0.1779 0.6112 0.6148
O ×1 at 0.4453 0.1701 0.7548
O ×1 at 0.2513 0.0214 0.9329
O ×1 at 0.2385 0.9441 0.4002
O ×1 at 0.9832 0.5507 0.1705
O ×1 at 0.5304 0.5914 0.8932
O ×1 at 0.0522 0.8241 0.0846
O ×1 at 0.3079 0.3713 0.4904
O ×1 at 0.1179 0.1789 0.6901
Volume 416.2 Å³ per formula unit, formation energy -83.32 eV per formula unit

---

Mn4O7F
Space group P2_1 (No. 4), 24 atoms in the conventional cell
Cell: a = 4.360 Å, b = 10.747 Å, c = 4.827 Å, β = 90.72 °
Mn ×2 at 0.4983 0.4294 0.9791
Mn ×2 at 0.5108 0.0800 0.4991
Mn ×2 at 0.9754 0.8157 0.5034
Mn ×2 at 0.0040 0.1800 0.9978
O ×2 at 0.7303 0.0554 0.8395
O ×2 at 0.7354 0.5566 0.8263
O ×2 at 0.7232 0.9414 0.3374
O ×2 at 0.7889 0.1984 0.3175
O ×2 at 0.7768 0.3068 0.8160
O ×2 at 0.7625 0.6931 0.3283
O ×2 at 0.7494 0.8060 0.8355
F ×2 at 0.7561 0.4372 0.3146
Volume 113.1 Å³ per formula unit, formation energy -23.04 eV per formula unit